# Relaxed crystal structure (calculated, ±0.03 eV/atom)

### Na4Zn3GeP2S4O24
Space group P1 (No. 1), 114 atoms in the conventional cell
Cell: a = 8.524 Å, b = 8.554 Å, c = 21.746 Å, α = 88.34 °, β = 87.59 °, γ = 60.24 °
Na: neighbours 6 to 9 O at 2.21–3.02 Å
Zn: neighbours 4 to 6 O at 1.90–2.34 Å
Ge: neighbours 6 O at 1.80–1.97 Å
P: neighbours 4 O at 1.48–1.59 Å
S: neighbours 4 O at 1.43–1.53 Å
O: neighbours 0 to 1 S at 1.43–1.53 Å, 0 to 1 Zn at 1.90–2.34 Å, 0 to 3 Na at 2.21–3.02 Å, 0 to 1 P at 1.48–1.59 Å, 0 to 1 Ge at 1.80–1.97 Å
Volume 458.4 Å³ per formula unit, formation energy -1.985 eV/atom